Crystal structures (computed, machine-learned potential, ±0.05 eV/atom)

### Pr2AgAl3
Space group Pmm2 (No. 25), 6 atoms in the conventional cell
Cell: a = 3.679 Å, b = 4.624 Å, c = 8.034 Å
Pr ×1 at 0.5000 0.5000 0.9978
Pr ×1 at 0.5000 0.0000 0.5021
Al ×1 at 0.0000 0.5000 0.6652
Al ×1 at 0.0000 0.5000 0.3329
Al ×1 at 0.0000 0.0000 0.8343
Ag ×1 at 0.0000 0.0000 0.1677
Volume 136.7 Å³ per formula unit, formation energy -0.477 eV/atom

---

### AgAlS2
Space group P3m1 (No. 156), 4 atoms in the conventional cell
Cell: a = 3.497 Å, c = 6.808 Å
Al ×1 at 0.6667 0.3333 0.0082
Ag ×1 at 0.0000 0.0000 0.5435
S ×1 at 0.0000 0.0000 0.1892
S ×1 at 0.3333 0.6667 0.8041
Volume 72.1 Å³ per formula unit, formation energy -0.887 eV/atom